# Relaxed crystal structures (computed, machine-learned potential, ±5 kJ/mol per atom)

Fe4Te3N2
Space group P2_1/c (No. 14), 36 atoms in the conventional cell
Cell: a = 10.483 Å, b = 8.926 Å, c = 6.206 Å, β = 94.98 °
Fe ×4 at 0.7587 0.1017 0.5725
Fe ×4 at 0.7339 0.5694 0.7529
Fe ×4 at 0.5369 0.9442 0.6770
Fe ×4 at 0.9708 0.5584 0.1758
Te ×4 at 0.7558 0.8443 0.8551
Te ×4 at 0.4325 0.6730 0.5290
Te ×4 at 0.0695 0.8222 0.0698
N ×4 at 0.3793 0.0135 0.5637
N ×4 at 0.1239 0.4877 0.0857
Volume 144.6 Å³ per formula unit, formation energy 121 kJ/mol

---

MnGa2H4P3NO14
Space group C2/c (No. 15), 100 atoms in the conventional cell
Cell: a = 12.897 Å, b = 10.183 Å, c = 8.988 Å, β = 108.28 °
Mn ×4 at 0.5000 0.7343 0.7500
Ga ×8 at 0.6814 0.9224 0.5668
P ×4 at 0.5000 0.0053 0.2500
P ×8 at 0.7953 0.8729 0.3249
H ×8 at 0.1499 0.1276 0.0083
H ×8 at 0.6518 0.7763 0.0601
N ×4 at 0.5000 0.3549 0.7500
O ×8 at 0.5611 0.9203 0.3867
O ×8 at 0.5889 0.6153 0.6819
O ×8 at 0.5719 0.8920 0.6980
O ×8 at 0.6198 0.7143 0.9765
O ×8 at 0.7851 0.9579 0.4600
O ×8 at 0.7404 0.7682 0.6577
O ×8 at 0.7107 0.0805 0.6705
Volume 280.2 Å³ per formula unit, formation energy -4379 kJ/mol

---

TaSbO4
Space group P2_1/c (No. 14), 24 atoms in the conventional cell
Cell: a = 5.963 Å, b = 9.858 Å, c = 8.099 Å, β = 130.23 °
Ta ×4 at 0.7412 0.5032 0.2432
Sb ×4 at 0.0323 0.7905 0.4849
O ×4 at 0.8277 0.0887 0.9967
O ×4 at 0.6559 0.9478 0.4601
O ×4 at 0.9554 0.3515 0.2451
O ×4 at 0.6610 0.6888 0.2665
Volume 90.9 Å³ per formula unit, formation energy -1323 kJ/mol

---

La3InPb4
Space group Fmm2 (No. 42), 64 atoms in the conventional cell
Cell: a = 12.300 Å, b = 12.435 Å, c = 12.392 Å
La ×8 at 0.1625 0.5000 0.5025
La ×8 at 0.5000 0.3413 0.4977
La ×8 at 0.7500 0.2500 0.7541
In ×8 at 0.6388 0.5000 0.6778
Pb ×8 at 0.7500 0.2500 0.5049
Pb ×8 at 0.5000 0.3566 0.1764
Pb ×8 at 0.3499 0.5000 0.3168
Pb ×8 at 0.5000 0.6419 0.8198
Volume 236.9 Å³ per formula unit, formation energy -566 kJ/mol


# TeN2S3 polymorphs (±0.9 kcal/mol)

A) Pnma, 133.2 Å³ per formula unit, relative energy 0.0 kcal/mol; a = 11.018 Å, b = 9.335 Å, c = 5.181 Å
   Te: 2 S at 2.40 Å
   S: 1 to 2 N at 1.57–1.68 Å, 0 to 1 Te at 2.40 Å
   N: 2 S at 1.57–1.68 Å
B) P1, 130.3 Å³ per formula unit, relative energy 13.3 kcal/mol; a = 5.572 Å, b = 7.438 Å, c = 12.834 Å, α = 99.5 °, β = 91.7 °, γ = 95.7 °
   Te: 1 to 2 N at 2.03–2.30 Å, 1 to 2 S at 2.46–2.72 Å
   S: 0 to 2 N at 1.51–1.67 Å, 0 to 1 Te at 2.46–2.72 Å, 0 to 2 S at 2.00–2.23 Å
   N: 1 to 2 S at 1.51–1.67 Å, 0 to 1 Te at 2.03–2.30 Å
C) P2_1/c, 129.4 Å³ per formula unit, relative energy 12.0 kcal/mol; a = 8.079 Å, b = 8.011 Å, c = 10.105 Å, β = 127.7 °
   Te: 3 S at 2.38–2.80 Å
   S: 1 to 2 N at 1.57–1.72 Å, 0 to 2 Te at 2.38–2.80 Å
   N: 2 S at 1.57–1.72 Å


# NTeO4 polymorphs

1) P-1, 96.1 Å³ per formula unit, relative energy 26.4 kcal/mol
   Te: 5 O at 1.77–2.00 Å
   N: 1 O at 1.13 Å
   O: 1 N at 1.13 Å
   O: 2 Te at 1.91–2.00 Å
   O: 2 Te at 1.91–2.00 Å
   O: 1 Te at 1.77 Å
2) P-1, 88.2 Å³ per formula unit, relative energy 0.0 kcal/mol
   Te: 6 O at 1.94 Å
   N: 1 O at 1.14 Å
   O: 2 Te at 1.95 Å
   O: 2 Te at 1.94 Å
   O: 2 Te at 1.94 Å
   O: 1 N at 1.14 Å